# Polymorphs of MnSn3 (computed, ±3 kJ/mol)

A) P6_3/mmc, 95.0 Å³ per formula unit, relative energy 3.4 kJ/mol
   Mn: 12 Sn at 3.19–3.24 Å
   Sn: 8 Sn at 3.11–3.29 Å, 4 Mn at 3.19–3.24 Å
B) I4/mmm, 95.0 Å³ per formula unit, relative energy 0.0 kJ/mol
   Mn: 12 Sn at 3.13–3.28 Å
   Sn: 8 Sn at 3.13–3.28 Å, 4 Mn at 3.28 Å
   Sn: 4 Mn at 3.13 Å, 8 Sn at 3.28 Å

* * *

# Polymorphs of MnSnO3

a) R3c, 57.9 Å³ per formula unit, relative energy 6.5 kJ/mol; a = 5.356 Å, c = 13.978 Å
   Mn (0.333, 0.667, 0.801): 6 O at 2.10–2.32 Å
   Sn (0.000, 0.000, 0.852): 6 O at 2.03–2.10 Å
   O (0.050, 0.695, 0.921): 2 Sn at 2.03–2.10 Å, 2 Mn at 2.10–2.32 Å
b) R-3, 59.3 Å³ per formula unit, relative energy 0.0 kJ/mol; a = 5.342 Å, c = 14.398 Å
   Mn (0.000, 0.000, 0.638): 6 O at 2.12–2.32 Å
   Sn (0.333, 0.667, 0.516): 6 O at 2.03–2.11 Å
   O (0.649, 0.025, 0.579): 2 Sn at 2.03–2.11 Å, 2 Mn at 2.12–2.32 Å
c) P-1, 84.4 Å³ per formula unit, relative energy 108.9 kJ/mol; a = 5.229 Å, b = 5.668 Å, c = 5.908 Å, α = 88.9 °, β = 80.3 °, γ = 77.8 °
   Mn (0.916, 0.622, 0.772): 5 O at 2.02–2.26 Å
   Sn (0.463, 0.249, 0.612): 5 O at 1.92–2.19 Å
   O (0.335, 0.091, 0.361): 2 Sn at 2.01 Å, 1 Mn at 2.09 Å
   O (0.753, 0.428, 0.536): 2 Sn at 1.98–2.19 Å, 2 Mn at 2.18–2.26 Å
   O (0.791, 0.654, 0.115): 1 Sn at 1.92 Å, 2 Mn at 2.02–2.13 Å